Lowest-energy products of mixtures of solids, 0 K (computed)

Rb2S + Al: no products of lower energy found

Dy2Se3 + Y → 2 DySe + YSe
Formation energies (kcal/mol): Dy2Se3 -250.3; Y 0.0; DySe -94.6; YSe -93.9.
ΔE = 2×(-94.6) + 1×(-93.9) − 1×(-250.3) − 1×(0.0) ≈ -33 ± 5 kcal/mol

---

2 BiCl3 + 3 Fe = 2 Bi + 3 FeCl2
Formation energies (kJ/mol): BiCl3 -388.3; Fe 0.0; Bi 0.0; FeCl2 -345.4.
ΔE = 2×(0.0) + 3×(-345.4) − 2×(-388.3) − 3×(0.0) ≈ -260 ± 20 kJ/mol

2 PdTe2 + 4 Ni = Ni3Te2 + NiPd2Te2
Formation energies (kJ/mol): PdTe2 -106.4; Ni 0.0; Ni3Te2 -128.4; NiPd2Te2 -183.8.
ΔE = 1×(-128.4) + 1×(-183.8) − 2×(-106.4) − 4×(0.0) ≈ -99 ± 40 kJ/mol

YCl3 + MgCl2: no products of lower energy found

B2O3 + Tl2O3: no products of lower energy found

SnI2 + SrI2: no products of lower energy found

Cr2Se3 + Rh: no products of lower energy found

---

TiBr4 + 2 Mg -> Ti + 2 MgBr2   -4.33 ± 0.14 eV
FeF2 + Co: no products of lower energy found
2 HgI2 + Fe -> FeI2 + Hg2I2   -0.20 ± 0.14 eV
CuTe + Sb2Te3: no products of lower energy found